Crystal structures (computed, from a machine-learned potential, ±0.05 eV/atom)

Mg4Si7
Space group P1 (No. 1), 22 atoms in the conventional cell
Cell: a = 4.091 Å, b = 6.441 Å, c = 15.891 Å, α = 90.91 °, β = 92.52 °, γ = 90.15 °
Mg ×1 at 0.6829 0.0383 0.1106; neighbours 7 Si at 2.67–2.93 Å, 1 Mg at 3.18 Å
Mg ×1 at 0.7516 0.5570 0.4949; neighbours 5 Si at 2.60–2.73 Å, 6 Mg at 3.00–3.19 Å
Mg ×1 at 0.3043 0.9231 0.7331; neighbours 7 Si at 2.64–2.91 Å, 3 Mg at 2.96–3.50 Å
Mg ×1 at 0.2234 0.3972 0.3548; neighbours 5 Si at 2.65–3.06 Å, 4 Mg at 3.16–3.50 Å
Mg ×1 at 0.6864 0.5068 0.1763; neighbours 4 Si at 2.72–2.86 Å, 1 Mg at 3.18 Å
Mg ×1 at 0.2979 0.4659 0.7462; neighbours 5 Si at 2.72–2.97 Å, 3 Mg at 2.96–3.50 Å
Mg ×1 at 0.2702 0.2660 0.5680; neighbours 7 Si at 2.72–2.99 Å, 6 Mg at 3.00–3.50 Å
Mg ×1 at 0.2347 0.8617 0.4213; neighbours 7 Si at 2.76–2.88 Å, 4 Mg at 3.06–3.47 Å
Si ×1 at 0.6554 0.6930 0.9529; neighbours 4 Si at 2.34–2.45 Å
Si ×1 at 0.6117 0.3572 0.0059; neighbours 3 Si at 2.34–2.46 Å, 2 Mg at 2.67–2.86 Å
Si ×1 at 0.1946 0.1125 0.2324; neighbours 3 Si at 2.40–2.51 Å, 3 Mg at 2.65–2.88 Å
Si ×1 at 0.0954 0.1964 0.9518; neighbours 4 Si at 2.38–2.46 Å
Si ×1 at 0.7485 0.1612 0.4576; neighbours 2 Si at 2.44 Å, 7 Mg at 2.61–3.06 Å
Si ×1 at 0.7741 0.9309 0.5785; neighbours 4 Si at 2.43–2.51 Å, 3 Mg at 2.73–2.99 Å
Si ×1 at 0.8225 0.0761 0.8215; neighbours 3 Si at 2.40–2.42 Å, 2 Mg at 2.65–2.67 Å
Si ×1 at 0.1906 0.7921 0.1537; neighbours 2 Si at 2.40–2.43 Å, 4 Mg at 2.68–2.80 Å
Si ×1 at 0.7188 0.6584 0.3371; neighbours 1 Si at 2.35 Å, 6 Mg at 2.60–2.76 Å
Si ×1 at 0.7981 0.7041 0.8117; neighbours 2 Si at 2.34–2.40 Å, 4 Mg at 2.72–2.85 Å
Si ×1 at 0.2705 0.7118 0.5893; neighbours 2 Si at 2.48–2.51 Å, 6 Mg at 2.64–2.97 Å
Si ×1 at 0.1573 0.8528 0.0033; neighbours 4 Si at 2.38–2.45 Å, 2 Mg at 2.89–2.93 Å
Si ×1 at 0.7102 0.0187 0.3145; neighbours 4 Si at 2.35–2.51 Å, 2 Mg at 2.83–2.87 Å
Si ×1 at 0.7971 0.2151 0.6812; neighbours 2 Si at 2.41–2.43 Å, 6 Mg at 2.72–2.91 Å
Volume 209.1 Å³ per formula unit, formation energy 0.132 eV/atom

MgCd3
Space group P-6m2 (No. 187), 4 atoms in the conventional cell
Cell: a = 3.183 Å, c = 9.597 Å
Mg ×1 at 0.3333 0.6667 0.0000; neighbours 6 Cd at 3.01 Å, 6 Mg at 3.18 Å
Cd ×1 at 0.3333 0.6667 0.5000; neighbours 12 Cd at 3.04–3.18 Å
Cd ×2 at 0.0000 0.0000 0.2479; neighbours 3 Mg at 3.01 Å, 9 Cd at 3.04–3.18 Å
Volume 84.2 Å³ per formula unit, formation energy -0.016 eV/atom

KLaDyMnO6
Space group F-43m (No. 216), 40 atoms in the conventional cell
Cell: a = 7.965 Å
K ×4 at 0.2500 0.2500 0.7500; neighbours 12 O at 2.82 Å
La ×4 at 0.2500 0.7500 0.7500; neighbours 12 O at 2.82 Å
Dy ×4 at 0.0000 0.5000 0.0000; neighbours 6 O at 2.10 Å
Mn ×4 at 0.5000 0.0000 0.5000; neighbours 6 O at 1.88 Å
O ×24 at 0.2637 0.0000 0.5000; neighbours 1 Mn at 1.88 Å, 1 Dy at 2.10 Å, 2 K at 2.82 Å, 2 La at 2.82 Å
Volume 126.3 Å³ per formula unit, formation energy -2.667 eV/atom